## Relaxed crystal structures (computed, ±0.03 eV/atom)

### PrMoClO4
Space group P2_1/c (No. 14), 56 atoms in the conventional cell
Cell: a = 18.940 Å, b = 5.761 Å, c = 7.821 Å, β = 90.05 °
Pr ×4 at 0.8967 0.3050 0.3731; neighbours 6 O at 2.44–2.53 Å, 4 Cl at 2.94–3.71 Å
Pr ×4 at 0.3968 0.3038 0.3776; neighbours 6 O at 2.44–2.52 Å, 4 Cl at 2.93–3.69 Å
Mo ×4 at 0.1784 0.2516 0.4099; neighbours 5 O at 1.74–2.22 Å
Mo ×4 at 0.6783 0.2442 0.3411; neighbours 5 O at 1.74–2.23 Å
Cl ×4 at 0.0115 0.2368 0.1250; neighbours 4 Pr at 2.94–3.71 Å
Cl ×4 at 0.5117 0.2382 0.1277; neighbours 4 Pr at 2.93–3.69 Å
O ×4 at 0.2689 0.2329 0.3755; neighbours 1 Mo at 1.74 Å, 1 Pr at 2.46 Å
O ×4 at 0.1718 0.1804 0.1309; neighbours 2 Mo at 1.78–2.22 Å, 1 Pr at 2.52 Å
O ×4 at 0.8653 0.0136 0.1574; neighbours 1 Mo at 1.80 Å, 2 Pr at 2.45–2.53 Å
O ×4 at 0.8683 0.4779 0.0949; neighbours 1 Mo at 1.81 Å, 2 Pr at 2.44 Å
O ×4 at 0.7687 0.2410 0.3789; neighbours 1 Mo at 1.74 Å, 1 Pr at 2.45 Å
O ×4 at 0.6720 0.1787 0.1197; neighbours 2 Mo at 1.78–2.23 Å, 1 Pr at 2.52 Å
O ×4 at 0.3653 0.0232 0.1550; neighbours 1 Mo at 1.81 Å, 2 Pr at 2.45 Å
O ×4 at 0.3687 0.4876 0.0934; neighbours 1 Mo at 1.80 Å, 2 Pr at 2.44–2.52 Å
Volume 106.7 Å³ per formula unit, formation energy -2.679 eV/atom

### Li2Mn3F8
Space group P2_1/c (No. 14), 52 atoms in the conventional cell
Cell: a = 8.854 Å, b = 10.787 Å, c = 6.889 Å, β = 100.01 °
Li ×4 at 0.9561 0.3972 0.1068; neighbours 5 F at 1.85–2.04 Å
Li ×4 at 0.5851 0.5634 0.2583; neighbours 4 F at 1.81–1.89 Å
Mn ×4 at 0.9116 0.6111 0.3518; neighbours 6 F at 2.03–2.20 Å
Mn ×4 at 0.7174 0.9477 0.2917; neighbours 6 F at 2.08–2.18 Å
Mn ×4 at 0.7092 0.2979 0.3287; neighbours 5 F at 2.00–2.19 Å
F ×4 at 0.9194 0.4083 0.3906; neighbours 1 Li at 2.04 Å, 3 Mn at 2.12–2.20 Å
F ×4 at 0.8706 0.7967 0.3401; neighbours 1 Li at 1.86 Å, 2 Mn at 2.03–2.11 Å
F ×4 at 0.9300 0.0539 0.3330; neighbours 2 Li at 1.93–1.98 Å, 2 Mn at 2.14–2.18 Å
F ×4 at 0.8070 0.2759 0.0861; neighbours 1 Li at 1.85 Å, 2 Mn at 2.00–2.03 Å
F ×4 at 0.7197 0.9212 0.9925; neighbours 1 Li at 1.84 Å, 2 Mn at 2.08–2.13 Å
F ×4 at 0.7398 0.5560 0.1043; neighbours 1 Li at 1.87 Å, 2 Mn at 2.13–2.16 Å
F ×4 at 0.6073 0.1254 0.2609; neighbours 1 Li at 1.81 Å, 2 Mn at 2.08–2.14 Å
F ×4 at 0.5165 0.3973 0.2485; neighbours 1 Li at 1.89 Å, 2 Mn at 2.01–2.11 Å
Volume 162.0 Å³ per formula unit, formation energy -2.995 eV/atom

### Li4Ti15O32
Space group R3m (No. 160), 153 atoms in the conventional cell
Cell: a = 5.891 Å, c = 57.531 Å
Li ×3 at 0.6667 0.3333 0.5214; neighbours 4 O at 1.95 Å
Li ×3 at 0.3333 0.6667 0.5102; neighbours 6 O at 2.09–2.12 Å
Li ×3 at 0.6667 0.3333 0.5829; neighbours 4 O at 1.97–2.00 Å
Li ×3 at 0.0000 0.0000 0.4985; neighbours 4 O at 1.93–2.04 Å
Ti ×9 at 0.3377 0.1688 0.3861; neighbours 6 O at 1.92–2.01 Å
Ti ×3 at 0.0000 0.0000 0.3453; neighbours 6 O at 1.88–2.06 Å
Ti ×3 at 0.6667 0.3333 0.4292; neighbours 6 O at 1.87–2.07 Å
Ti ×9 at 0.1706 0.8294 0.5512; neighbours 6 O at 1.89–2.02 Å, 2 Ti at 2.88 Å
Ti ×9 at 0.4957 0.5043 0.4698; neighbours 6 O at 1.90–2.02 Å, 2 Ti at 2.87 Å
Ti ×9 at 0.8330 0.6660 0.6358; neighbours 6 O at 1.92–2.01 Å
Ti ×3 at 0.0000 0.0000 0.5942; neighbours 6 O at 1.93–1.98 Å
O ×9 at 0.1457 0.8543 0.3654; neighbours 3 Ti at 1.88–2.01 Å
O ×3 at 0.0000 0.0000 0.4023; neighbours 3 Ti at 1.96 Å
O ×3 at 0.6667 0.3333 0.3683; neighbours 3 Ti at 1.96 Å
O ×9 at 0.1775 0.8225 0.4868; neighbours 2 Ti at 1.90 Å, 2 Li at 1.93–2.09 Å
O ×9 at 0.5193 0.0385 0.4045; neighbours 3 Ti at 1.92–2.07 Å
O ×9 at 0.8113 0.6226 0.4492; neighbours 3 Ti at 1.87–2.01 Å
O ×9 at 0.0209 0.5104 0.5344; neighbours 2 Ti at 1.89 Å, 2 Li at 1.95–2.12 Å
O ×3 at 0.6667 0.3333 0.4873; neighbours 1 Li at 1.96 Å, 3 Ti at 2.02 Å
O ×3 at 0.3333 0.6667 0.4521; neighbours 3 Ti at 1.94 Å
O ×9 at 0.8526 0.7052 0.5718; neighbours 3 Ti at 1.98–2.02 Å, 1 Li at 2.00 Å
O ×3 at 0.3333 0.6667 0.5690; neighbours 3 Ti at 1.95 Å
O ×3 at 0.0000 0.0000 0.5339; neighbours 3 Ti at 2.00 Å, 1 Li at 2.04 Å
O ×9 at 0.9596 0.4798 0.6541; neighbours 3 Ti at 1.92–2.06 Å
O ×3 at 0.6667 0.3333 0.6171; neighbours 1 Li at 1.97 Å, 3 Ti at 2.01 Å
O ×9 at 0.1459 0.8541 0.6155; neighbours 3 Ti at 1.93–1.99 Å
O ×3 at 0.0000 0.0000 0.6523; neighbours 3 Ti at 1.95 Å
Volume 576.4 Å³ per formula unit, formation energy -3.067 eV/atom

### Li2Fe4O3F8
Space group P-1 (No. 2), 17 atoms in the conventional cell
Cell: a = 4.953 Å, b = 6.516 Å, c = 6.679 Å, α = 108.40 °, β = 104.99 °, γ = 97.48 °
Li ×2 at 0.6730 0.1742 0.3944; neighbours 4 F at 1.82–1.88 Å
Fe ×2 at 0.9110 0.2459 0.9708; neighbours 3 O at 1.77–2.18 Å, 3 F at 2.03–2.06 Å
Fe ×2 at 0.3534 0.3825 0.7572; neighbours 4 F at 1.84–2.01 Å, 2 O at 1.91–2.05 Å
O ×1 at 0.0000 0.0000 0.0000; neighbours 2 Fe at 1.77 Å
O ×2 at 0.7367 0.5320 0.9489; neighbours 4 Fe at 1.91–2.18 Å
F ×2 at 0.4873 0.1170 0.8006; neighbours 1 Li at 1.85 Å, 2 Fe at 2.01–2.03 Å
F ×2 at 0.9506 0.2043 0.6613; neighbours 1 Li at 1.88 Å, 2 Fe at 2.00–2.06 Å
F ×2 at 0.3815 0.2861 0.4743; neighbours 1 Li at 1.82 Å, 1 Fe at 1.84 Å
F ×2 at 0.8003 0.3544 0.2527; neighbours 1 Li at 1.87 Å, 2 Fe at 1.98–2.03 Å
Volume 192.2 Å³ per formula unit, formation energy -2.429 eV/atom


## Relaxed crystal structures (±0.05 eV/atom)

### SnCl2O2
Space group P-1 (No. 2), 20 atoms in the conventional cell
Cell: a = 6.807 Å, b = 8.596 Å, c = 9.606 Å, α = 67.89 °, β = 89.40 °, γ = 89.45 °
Sn ×2 at 0.7717 0.0222 0.3592; neighbours 5 Cl at 2.51–3.16 Å
Sn ×2 at 0.2671 0.4753 0.1404; neighbours 5 Cl at 2.51–3.16 Å
Cl ×2 at 0.9423 0.2655 0.1467; neighbours 3 Sn at 2.58–3.16 Å
Cl ×2 at 0.4385 0.2292 0.3495; neighbours 3 Sn at 2.58–3.16 Å
Cl ×2 at 0.1238 0.8522 0.4563; neighbours 2 Sn at 2.51–2.77 Å
Cl ×2 at 0.6202 0.6426 0.0497; neighbours 2 Sn at 2.51–2.77 Å
O ×2 at 0.3787 0.9327 0.1459; neighbours 1 O at 1.21 Å
O ×2 at 0.8712 0.5761 0.3573; neighbours 1 O at 1.21 Å
O ×2 at 0.7700 0.0625 0.9236; neighbours 1 O at 1.21 Å
O ×2 at 0.2799 0.4435 0.5717; neighbours 1 O at 1.21 Å
Volume 130.2 Å³ per formula unit, formation energy -0.667 eV/atom

---

### AgGa3
Space group P6_3/mmc (No. 194), 8 atoms in the conventional cell
Cell: a = 5.723 Å, c = 5.010 Å
Ga ×6 at 0.3332 0.1666 0.7500; neighbours 8 Ga at 2.86–3.00 Å, 4 Ag at 2.86–3.00 Å
Ag ×2 at 0.6667 0.3333 0.2500; neighbours 12 Ga at 2.86–3.00 Å
Volume 71.0 Å³ per formula unit, formation energy 0.081 eV/atom
Same arrangement of atoms: CrIn3, MgSn3

---

### Pb2B5IO9
Space group Pnn2 (No. 34), 68 atoms in the conventional cell
Cell: a = 11.504 Å, b = 11.689 Å, c = 6.483 Å
B ×4 at 0.2677 0.9532 0.7437; neighbours 3 O at 1.36–1.38 Å
B ×4 at 0.5087 0.7522 0.5838; neighbours 3 O at 1.36 Å
B ×4 at 0.7023 0.8238 0.7092; neighbours 4 O at 1.47 Å
B ×4 at 0.2854 0.7856 0.5241; neighbours 4 O at 1.44–1.51 Å
B ×4 at 0.1801 0.7682 0.8572; neighbours 4 O at 1.46–1.48 Å
Pb ×4 at 0.2684 0.5370 0.7112; neighbours 6 O at 2.46–2.80 Å, 2 I at 3.14–3.30 Å
Pb ×4 at 0.0518 0.2621 0.5627; neighbours 7 O at 2.51–2.95 Å, 2 I at 3.13 Å
I ×2 at 0.0000 0.5000 0.7650; neighbours 4 Pb at 3.13 Å
I ×2 at 0.0000 0.0000 0.5036; neighbours 4 Pb at 3.14–3.30 Å
O ×4 at 0.5780 0.7949 0.7362; neighbours 2 B at 1.36–1.48 Å, 1 Pb at 2.62 Å
O ×4 at 0.2865 0.9122 0.5496; neighbours 2 B at 1.36–1.49 Å, 1 Pb at 2.71 Å
O ×4 at 0.2396 0.8772 0.8997; neighbours 2 B at 1.38–1.47 Å, 2 Pb at 2.75–2.95 Å
O ×4 at 0.3929 0.7370 0.6257; neighbours 2 B at 1.37–1.51 Å, 2 Pb at 2.80–2.92 Å
O ×4 at 0.2305 0.6772 0.9870; neighbours 2 B at 1.48 Å, 2 Pb at 2.46–2.74 Å
O ×4 at 0.7239 0.9358 0.8039; neighbours 2 B at 1.36–1.47 Å, 1 Pb at 2.71 Å
O ×4 at 0.1897 0.7345 0.6414; neighbours 2 B at 1.46 Å, 2 Pb at 2.52–2.82 Å
O ×4 at 0.2214 0.2608 0.8073; neighbours 2 B at 1.44–1.47 Å, 1 Pb at 2.51 Å
O ×4 at 0.0543 0.7805 0.8984; neighbours 2 B at 1.37–1.48 Å, 1 Pb at 2.54 Å
Volume 217.9 Å³ per formula unit, formation energy -2.298 eV/atom

---

### Li3Fe3VO8
Space group Cc (No. 9), 60 atoms in the conventional cell
Cell: a = 5.778 Å, b = 10.059 Å, c = 9.425 Å, β = 90.24 °
Li ×4 at 0.2394 0.4149 0.0565; neighbours 6 O at 1.96–2.22 Å
Li ×4 at 0.9932 0.1785 0.0571; neighbours 6 O at 1.93–2.27 Å
Li ×4 at 0.7659 0.4087 0.0599; neighbours 6 O at 1.93–2.28 Å
V ×4 at 0.9937 0.3359 0.5062; neighbours 6 O at 1.78–2.05 Å
Fe ×4 at 0.2478 0.4159 0.7874; neighbours 6 O at 1.99–2.05 Å
Fe ×4 at 0.9930 0.1703 0.7839; neighbours 6 O at 1.97–2.13 Å
Fe ×4 at 0.7519 0.4116 0.7843; neighbours 6 O at 1.96–2.14 Å
O ×4 at 0.0028 0.0009 0.6788; neighbours 3 Fe at 1.96–1.99 Å, 3 Li at 2.08–2.14 Å
O ×4 at 0.2544 0.4151 0.4099; neighbours 1 V at 1.93 Å, 2 Fe at 2.02–2.05 Å, 2 Li at 2.17–2.20 Å
O ×4 at 0.2190 0.2602 0.6534; neighbours 2 Li at 1.93 Å, 2 Fe at 2.01 Å, 1 V at 2.05 Å
O ×4 at 0.0005 0.4822 0.6540; neighbours 2 Li at 1.95 Å, 2 Fe at 2.01 Å, 1 V at 2.03 Å
O ×4 at 0.0045 0.1657 0.4094; neighbours 1 V at 1.94 Å, 2 Fe at 2.01–2.05 Å, 2 Li at 2.20–2.22 Å
O ×4 at 0.0002 0.3335 0.9048; neighbours 3 Fe at 1.99 Å, 3 Li at 2.12–2.15 Å
O ×4 at 0.7729 0.2576 0.6519; neighbours 2 Li at 1.95 Å, 2 Fe at 1.98 Å, 1 V at 2.04 Å
O ×4 at 0.7623 0.4123 0.4108; neighbours 1 V at 1.78 Å, 2 Fe at 2.13 Å, 2 Li at 2.27 Å
Volume 137.0 Å³ per formula unit, formation energy -2.033 eV/atom